Relaxed crystal structures (computed, from a machine-learned potential, ±0.05 eV per atom)

### CoMn3N3
Space group Cmcm (No. 63), 28 atoms in the conventional cell
Cell: a = 7.925 Å, b = 8.223 Å, c = 4.046 Å
Mn ×8 at 0.2609 0.3773 0.2500; neighbours 5 N at 2.02–2.08 Å, 1 Mn at 2.81 Å
Mn ×4 at 0.5000 0.1246 0.2500; neighbours 5 N at 2.02–2.09 Å, 2 Mn at 2.81 Å
Co ×4 at 0.5000 0.3693 0.7500; neighbours 3 N at 1.93–1.97 Å
N ×8 at 0.2568 0.3751 0.7500; neighbours 1 Co at 1.93 Å, 5 Mn at 2.02–2.08 Å
N ×4 at 0.5000 0.1298 0.7500; neighbours 1 Co at 1.97 Å, 5 Mn at 2.02–2.09 Å
Volume 65.9 Å³ per formula unit, formation energy -1.68 eV per formula unit

### Co9Mn2N8
Space group C2/m (No. 12), 38 atoms in the conventional cell
Cell: a = 14.068 Å, b = 3.947 Å, c = 6.238 Å, β = 105.65 °
Mn ×4 at 0.2275 0.0000 0.1466; neighbours 3 N at 1.93–1.96 Å, 2 Co at 2.70 Å
Co ×2 at 0.0000 0.5000 0.5000; neighbours 4 N at 1.92–1.94 Å
Co ×4 at 0.0385 0.0000 0.2339; neighbours 5 N at 1.92–2.13 Å
Co ×4 at 0.3160 0.0000 0.6006; neighbours 5 N at 1.93–2.10 Å, 2 Mn at 2.70 Å
Co ×4 at 0.4048 0.0000 0.0245; neighbours 5 N at 1.93–2.07 Å
Co ×4 at 0.1388 0.0000 0.6830; neighbours 4 N at 1.92–1.97 Å
N ×4 at 0.0955 0.0000 0.9499; neighbours 5 Co at 1.92–2.13 Å, 1 Mn at 1.93 Å
N ×4 at 0.1789 0.0000 0.4127; neighbours 5 Co at 1.92–1.99 Å, 1 Mn at 1.96 Å
N ×4 at 0.3652 0.0000 0.3116; neighbours 1 Mn at 1.93 Å, 5 Co at 1.94–2.10 Å
N ×4 at 0.4535 0.0000 0.7630; neighbours 6 Co at 1.92–2.07 Å
Volume 166.8 Å³ per formula unit, formation energy 3.31 eV per formula unit

### CoMn10N8
Space group Immm (No. 71), 38 atoms in the conventional cell
Cell: a = 4.040 Å, b = 7.809 Å, c = 12.345 Å
Mn ×4 at 0.0000 0.0000 0.1840; neighbours 3 N at 1.92–1.97 Å, 8 Mn at 2.76–2.81 Å
Mn ×4 at 0.5000 0.7196 0.5000; neighbours 4 N at 2.02 Å
Mn ×8 at 0.0000 0.2626 0.3392; neighbours 5 N at 1.99–2.18 Å, 3 Mn at 2.76–2.81 Å
Mn ×4 at 0.5000 0.0000 0.6574; neighbours 4 N at 2.00–2.02 Å, 2 Mn at 2.81 Å
Co ×2 at 0.0000 0.0000 0.5000; neighbours 4 N at 1.93–2.00 Å
N ×8 at 0.5000 0.2559 0.6628; neighbours 6 Mn at 1.92–2.18 Å
N ×4 at 0.0000 0.0000 0.3435; neighbours 1 Co at 1.93 Å, 5 Mn at 1.97–2.05 Å
N ×4 at 0.0000 0.2558 0.5000; neighbours 4 Mn at 1.99–2.03 Å, 1 Co at 2.00 Å
Volume 194.7 Å³ per formula unit, formation energy -4.83 eV per formula unit

### Co5MnN4
Space group Pmmn (No. 59), 20 atoms in the conventional cell, origin choice 2
Cell: a = 5.941 Å, b = 6.813 Å, c = 4.517 Å
Mn ×2 at 0.2500 0.2500 0.3246; neighbours 4 N at 1.85–1.90 Å, 4 Co at 2.54 Å
Co ×8 at 0.5282 0.0648 0.7482; neighbours 4 N at 1.84–2.36 Å, 3 Co at 2.43–2.52 Å, 1 Mn at 2.54 Å
Co ×2 at 0.7500 0.2500 0.2395; neighbours 4 N at 1.89–2.03 Å
N ×4 at 0.0280 0.2500 0.0364; neighbours 5 Co at 1.84–2.36 Å, 1 Mn at 1.85 Å
N ×4 at 0.7500 0.9882 0.4557; neighbours 1 Mn at 1.90 Å, 5 Co at 1.93–2.03 Å
Volume 91.4 Å³ per formula unit, formation energy 1.22 eV per formula unit

### Co4MnN4
Space group P-1 (No. 2), 18 atoms in the conventional cell
Cell: a = 4.868 Å, b = 4.876 Å, c = 7.486 Å, α = 73.79 °, β = 83.91 °, γ = 70.78 °
Mn ×2 at 0.7429 0.8694 0.7748; neighbours 4 N at 1.83–1.94 Å, 2 Co at 2.66 Å
Co ×2 at 0.7665 0.5998 0.2254; neighbours 4 N at 1.82–1.98 Å
Co ×2 at 0.7733 0.2809 0.9776; neighbours 4 N at 1.88–1.98 Å
Co ×2 at 0.7415 0.4585 0.6034; neighbours 5 N at 1.97–2.05 Å, 1 Mn at 2.67 Å
Co ×2 at 0.2587 0.9523 0.6037; neighbours 5 N at 1.96–2.02 Å, 1 Mn at 2.66 Å
N ×2 at 0.9946 0.7188 0.5837; neighbours 1 Mn at 1.93 Å, 5 Co at 1.93–2.02 Å
N ×2 at 0.8182 0.8671 0.0097; neighbours 3 Co at 1.82–1.90 Å, 1 Mn at 1.83 Å
N ×2 at 0.4891 0.6220 0.8118; neighbours 1 Mn at 1.94 Å, 5 Co at 1.98–2.05 Å
N ×2 at 0.5024 0.7930 0.3972; neighbours 1 Mn at 1.91 Å, 5 Co at 1.93–2.03 Å
Volume 80.6 Å³ per formula unit, formation energy 1.83 eV per formula unit

### Co8Mn3N9
Space group P2_1/c (No. 14), 80 atoms in the conventional cell
Cell: a = 5.987 Å, b = 7.935 Å, c = 16.454 Å, β = 106.61 °
Mn ×4 at 0.5513 0.0763 0.7610; neighbours 5 N at 1.90–2.34 Å, 5 Co at 2.47–2.62 Å
Mn ×4 at 0.8047 0.8615 0.5582; neighbours 3 N at 1.81–1.90 Å, 5 Co at 2.51–2.62 Å
Mn ×4 at 0.6780 0.4222 0.5616; neighbours 3 N at 1.93–2.14 Å, 4 Co at 2.63–2.69 Å, 1 Mn at 2.78 Å
Co ×4 at 0.4449 0.8100 0.0991; neighbours 4 N at 1.79–1.96 Å, 2 Mn at 2.47–2.69 Å, 2 Co at 2.52–2.57 Å
Co ×4 at 0.5216 0.0996 0.5753; neighbours 4 N at 1.85–1.97 Å, 1 Co at 2.47 Å, 2 Mn at 2.51–2.61 Å
Co ×4 at 0.7929 0.8415 0.7265; neighbours 5 N at 1.88–2.18 Å, 1 Mn at 2.52 Å, 1 Co at 2.52 Å
Co ×4 at 0.7693 0.3723 0.7257; neighbours 6 N at 1.90–2.44 Å, 3 Co at 2.44–2.57 Å, 2 Mn at 2.57–2.63 Å
Co ×4 at 0.7663 0.4528 0.8685; neighbours 5 N at 1.86–2.55 Å, 4 Co at 2.44–2.57 Å, 2 Mn at 2.61 Å
Co ×4 at 0.9435 0.1064 0.8825; neighbours 3 N at 1.80–1.83 Å, 2 Co at 2.36–2.52 Å, 3 Mn at 2.55–2.63 Å
Co ×4 at 0.9579 0.1758 0.6401; neighbours 4 N at 1.87–2.22 Å, 2 Co at 2.45–2.57 Å, 1 Mn at 2.66 Å
Co ×4 at 0.1659 0.3665 0.5531; neighbours 5 N at 1.86–2.38 Å, 1 Co at 2.36 Å, 1 Mn at 2.62 Å
N ×4 at 0.4831 0.4542 0.6360; neighbours 2 Mn at 1.93–2.01 Å, 3 Co at 1.96–2.11 Å
N ×4 at 0.5288 0.3049 0.7957; neighbours 4 Co at 1.88–2.15 Å, 2 Mn at 1.92–2.34 Å
N ×4 at 0.8418 0.1020 0.9767; neighbours 4 Co at 1.82–2.00 Å, 1 Mn at 1.93 Å
N ×4 at 0.4916 0.8683 0.5391; neighbours 4 Co at 1.79–2.55 Å, 1 Mn at 1.81 Å
N ×4 at 0.7296 0.0774 0.6821; neighbours 4 Co at 1.85–2.44 Å, 1 Mn at 1.90 Å
N ×4 at 0.9916 0.4097 0.6648; neighbours 5 Co at 1.83–2.38 Å, 1 Mn at 2.14 Å
N ×4 at 0.9894 0.3041 0.8361; neighbours 4 Co at 1.80–1.99 Å, 1 Mn at 1.88 Å
N ×4 at 0.1835 0.1327 0.5557; neighbours 4 Co at 1.86–2.22 Å, 1 Mn at 1.90 Å
N ×4 at 0.2191 0.0885 0.7236; neighbours 4 Co at 1.88–2.18 Å, 1 Mn at 1.91 Å
Volume 187.3 Å³ per formula unit, formation energy 4.63 eV per formula unit

### Na3CoNiMnO6
Space group Cm (No. 8), 24 atoms in the conventional cell
Cell: a = 15.316 Å, b = 2.919 Å, c = 5.498 Å, β = 108.05 °
Na ×2 at 0.3328 0.0000 0.9910; neighbours 6 O at 2.24–2.38 Å
Na ×2 at 0.4968 0.5000 0.9999; neighbours 6 O at 2.25–2.32 Å
Na ×2 at 0.1699 0.5000 0.0077; neighbours 6 O at 2.31–2.44 Å
Mn ×2 at 0.4999 0.0000 0.5001; neighbours 6 O at 1.86–1.95 Å
Co ×2 at 0.3335 0.5000 0.4984; neighbours 6 O at 1.91–1.98 Å
Ni ×2 at 0.1694 0.0000 0.5019; neighbours 6 O at 2.01–2.14 Å
O ×2 at 0.4248 0.5000 0.3097; neighbours 2 Mn at 1.95 Å, 1 Co at 1.98 Å, 3 Na at 2.30–2.38 Å
O ×2 at 0.0781 0.5000 0.3008; neighbours 1 Mn at 1.86 Å, 2 Ni at 2.09 Å, 3 Na at 2.27–2.44 Å
O ×2 at 0.2630 0.0000 0.3024; neighbours 2 Co at 1.93 Å, 1 Ni at 2.06 Å, 3 Na at 2.28–2.31 Å
O ×2 at 0.0693 0.0000 0.7013; neighbours 2 Mn at 1.94 Å, 1 Ni at 2.14 Å, 3 Na at 2.25–2.39 Å
O ×2 at 0.2517 0.5000 0.6985; neighbours 1 Co at 1.91 Å, 2 Ni at 2.01 Å, 3 Na at 2.24–2.40 Å
O ×2 at 0.4109 0.0000 0.6883; neighbours 1 Mn at 1.95 Å, 2 Co at 1.96 Å, 3 Na at 2.32 Å
Volume 116.8 Å³ per formula unit, formation energy -20.46 eV per formula unit

### Na2CoNiMnO6
Space group Cm (No. 8), 22 atoms in the conventional cell
Cell: a = 14.867 Å, b = 2.840 Å, c = 5.701 Å, β = 108.11 °
Na ×2 at 0.0191 0.5000 0.4856; neighbours 6 O at 2.26–2.78 Å
Na ×2 at 0.3172 0.5000 0.5124; neighbours 6 O at 2.24–2.50 Å
Mn ×2 at 0.1691 0.5000 0.9913; neighbours 6 O at 1.86–1.92 Å
Co ×2 at 0.3365 0.0000 0.0215; neighbours 6 O at 1.91–1.93 Å
Ni ×2 at 0.4991 0.5000 0.9973; neighbours 6 O at 1.90–2.12 Å
O ×2 at 0.0779 0.5000 0.1647; neighbours 2 Ni at 1.90 Å, 1 Mn at 1.91 Å, 1 Na at 2.26 Å
O ×2 at 0.4096 0.5000 0.2141; neighbours 2 Co at 1.91 Å, 1 Ni at 2.08 Å, 3 Na at 2.34–2.50 Å
O ×2 at 0.2419 0.0000 0.1891; neighbours 2 Mn at 1.92 Å, 1 Co at 1.93 Å, 2 Na at 2.32 Å
O ×2 at 0.2620 0.5000 0.8352; neighbours 1 Mn at 1.86 Å, 2 Co at 1.91 Å, 1 Na at 2.24 Å
O ×2 at 0.0985 0.0000 0.7984; neighbours 2 Mn at 1.90 Å, 1 Ni at 2.12 Å, 2 Na at 2.30 Å
O ×2 at 0.4204 0.0000 0.8268; neighbours 2 Ni at 1.90 Å, 1 Co at 1.91 Å, 3 Na at 2.42–2.78 Å
Volume 114.4 Å³ per formula unit, formation energy -18.00 eV per formula unit